## Relaxed crystal structures (computed, from a machine-learned potential, ±0.7 kcal/mol per atom)

### Cu2MnV3P6O24
Space group P1 (No. 1), 36 atoms in the conventional cell
Cell: a = 8.155 Å, b = 8.304 Å, c = 8.463 Å, α = 117.50 °, β = 92.27 °, γ = 118.41 °
Mn ×1 at 0.8619 0.2882 0.1460
V ×1 at 0.3563 0.2889 0.6418
V ×1 at 0.1439 0.7218 0.8602
V ×1 at 0.6423 0.7128 0.3568
Cu ×1 at 0.9991 0.9974 0.0007
Cu ×1 at 0.5018 0.0044 0.5030
P ×1 at 0.7510 0.5133 0.9668
P ×1 at 0.0564 0.7932 0.5394
P ×1 at 0.4588 0.2077 0.2502
P ×1 at 0.5448 0.7891 0.7461
P ×1 at 0.9459 0.2136 0.4642
P ×1 at 0.2445 0.4841 0.0339
O ×1 at 0.8857 0.8146 0.4839
O ×1 at 0.5114 0.4368 0.3212
O ×1 at 0.6833 0.6249 0.1208
O ×1 at 0.9148 0.6965 0.9519
O ×1 at 0.8109 0.3827 0.0007
O ×1 at 0.5900 0.3446 0.7700
O ×1 at 0.0536 0.8221 0.7299
O ×1 at 0.2588 0.9840 0.5686
O ×1 at 0.3902 0.8233 0.8151
O ×1 at 0.4408 0.1715 0.4159
O ×1 at 0.7441 0.9424 0.9020
O ×1 at 0.9864 0.4238 0.6235
O ×1 at 0.0269 0.5869 0.3875
O ×1 at 0.2574 0.0424 0.0899
O ×1 at 0.5595 0.8288 0.5827
O ×1 at 0.6150 0.1735 0.1858
O ×1 at 0.7413 0.0245 0.4347
O ×1 at 0.9458 0.1889 0.2735
O ×1 at 0.4079 0.6505 0.2298
O ×1 at 0.1844 0.6172 0.0068
O ×1 at 0.0812 0.2988 0.0475
O ×1 at 0.3113 0.3756 0.8760
O ×1 at 0.4842 0.5540 0.6668
O ×1 at 0.1082 0.1773 0.5066
Volume 421.6 Å³ per formula unit, formation energy -1898 kcal/mol

---

### Cu3PrMn4O12
Space group Im-3 (No. 204), 40 atoms in the conventional cell
Cell: a = 7.259 Å
Pr ×2 at 0.5000 0.5000 0.5000
Mn ×8 at 0.2500 0.2500 0.2500
Cu ×6 at 0.0000 0.5000 0.5000
O ×24 at 0.8003 0.5000 0.6809
Volume 191.3 Å³ per formula unit, formation energy -862 kcal/mol
Same arrangement of atoms: Cu3LaFe4O12, CaCu3Ge4O12, CaCu3Pt4O12, Cu3CeMn4O12

---

### Sr2CuPr2MnO8
Space group P1 (No. 1), 28 atoms in the conventional cell
Cell: a = 3.643 Å, b = 7.516 Å, c = 14.734 Å, α = 99.90 °, β = 96.94 °, γ = 103.74 °
Sr ×1 at 0.5976 0.9808 0.2737
Sr ×1 at 0.8122 0.4881 0.1966
Sr ×1 at 0.1311 0.5116 0.8030
Sr ×1 at 0.3474 0.0183 0.7275
Pr ×1 at 0.4850 0.2034 0.5271
Pr ×1 at 0.5798 0.2516 0.9671
Pr ×1 at 0.7554 0.7928 0.4713
Pr ×1 at 0.3600 0.7473 0.0330
Mn ×1 at 0.5258 0.6122 0.6288
Mn ×1 at 0.2753 0.3863 0.3708
Cu ×1 at 0.8473 0.8807 0.8737
Cu ×1 at 0.0890 0.1174 0.1270
O ×1 at 0.9978 0.2019 0.8462
O ×1 at 0.9378 0.0845 0.5833
O ×1 at 0.4672 0.5986 0.3243
O ×1 at 0.2215 0.4299 0.0664
O ×1 at 0.3452 0.8692 0.8801
O ×1 at 0.2690 0.7709 0.5831
O ×1 at 0.9077 0.2341 0.4202
O ×1 at 0.5930 0.1315 0.1205
O ×1 at 0.5692 0.3959 0.6713
O ×1 at 0.2831 0.9369 0.4179
O ×1 at 0.9459 0.7970 0.1530
O ×1 at 0.7255 0.5696 0.9327
O ×1 at 0.7326 0.7712 0.7418
O ×1 at 0.5227 0.4954 0.5001
O ×1 at 0.2068 0.2219 0.2595
O ×1 at 0.9693 0.0008 0.0001
Volume 190.3 Å³ per formula unit, formation energy -865 kcal/mol